# Relaxed crystal structures (computed, ±0.7 kcal/mol per atom)

### Ba2CuF6
Space group I4/mmm (No. 139), 18 atoms in the conventional cell
Cell: a = 4.151 Å, c = 15.349 Å
Ba ×4 at 0.5000 0.5000 0.6486
Cu ×2 at 0.5000 0.5000 0.0000
F ×4 at 0.5000 0.5000 0.8794
F ×4 at 0.5000 0.0000 0.0000
F ×4 at 0.0000 0.5000 0.7500
Volume 132.2 Å³ per formula unit, formation energy -711 kcal/mol
Same arrangement of atoms: Ba2CoF6, Ba2ZnF6

---

### Ba2MgCuFe2F14
Space group C2/c (No. 15), 80 atoms in the conventional cell
Cell: a = 13.827 Å, b = 5.171 Å, c = 14.402 Å, β = 91.33 °
Ba ×8 at 0.6860 0.4290 0.1207
Mg ×4 at 0.5000 0.9455 0.2500
Fe ×8 at 0.6179 0.4838 0.3729
Cu ×4 at 0.5000 0.0000 0.5000
F ×8 at 0.9946 0.8842 0.8365
F ×8 at 0.6363 0.2145 0.9535
F ×8 at 0.7524 0.9038 0.0916
F ×8 at 0.5490 0.0674 0.1221
F ×8 at 0.6695 0.6961 0.2752
F ×8 at 0.6091 0.1926 0.2898
F ×8 at 0.9233 0.1900 0.5156
Volume 257.4 Å³ per formula unit, formation energy -1461 kcal/mol

---

### BaMgCuF7
Space group P2_1/c (No. 14), 40 atoms in the conventional cell
Cell: a = 5.445 Å, b = 9.681 Å, c = 9.446 Å, β = 93.12 °
Ba ×4 at 0.2394 0.3190 0.9997
Mg ×4 at 0.8032 0.3960 0.6889
Cu ×4 at 0.3057 0.6145 0.6871
F ×4 at 0.3938 0.4471 0.3748
F ×4 at 0.1320 0.0448 0.1314
F ×4 at 0.0284 0.7113 0.7491
F ×4 at 0.6176 0.4552 0.1354
F ×4 at 0.2417 0.8094 0.0029
F ×4 at 0.4761 0.7779 0.7466
F ×4 at 0.1192 0.9576 0.6257
Volume 124.3 Å³ per formula unit, formation energy -701 kcal/mol

---

### Ba2MgCuSb2F14
Space group P-1 (No. 2), 40 atoms in the conventional cell
Cell: a = 5.068 Å, b = 7.588 Å, c = 16.383 Å, α = 88.07 °, β = 88.80 °, γ = 72.05 °
Ba ×2 at 0.7559 0.3351 0.6211
Ba ×2 at 0.8627 0.3482 0.1296
Mg ×2 at 0.4613 0.9979 0.7289
Cu ×1 at 0.5000 0.0000 0.0000
Cu ×1 at 0.5000 0.0000 0.5000
Sb ×2 at 0.8755 0.2180 0.8670
Sb ×2 at 0.9311 0.2561 0.3761
F ×2 at 0.8583 0.0168 0.3360
F ×2 at 0.5931 0.2780 0.4477
F ×2 at 0.1980 0.4556 0.5948
F ×2 at 0.5858 0.0440 0.6108
F ×2 at 0.7156 0.9022 0.9101
F ×2 at 0.1819 0.2813 0.9215
F ×2 at 0.7745 0.0195 0.1796
F ×2 at 0.0006 0.3379 0.7683
F ×2 at 0.5744 0.2065 0.7515
F ×2 at 0.6827 0.4934 0.8889
F ×2 at 0.2075 0.2051 0.2550
F ×2 at 0.2822 0.8293 0.9888
F ×2 at 0.8748 0.8572 0.4856
F ×2 at 0.6458 0.3634 0.2915
Volume 299.5 Å³ per formula unit, formation energy -1404 kcal/mol

---

### Ba2MgCuTi2F14
Space group C2/c (No. 15), 80 atoms in the conventional cell
Cell: a = 13.852 Å, b = 5.227 Å, c = 14.591 Å, β = 91.65 °
Ba ×8 at 0.3152 0.4195 0.8764
Mg ×4 at 0.5000 0.9517 0.7500
Ti ×8 at 0.3813 0.4801 0.6254
Cu ×4 at 0.5000 0.0000 0.5000
F ×8 at 0.0027 0.8781 0.1644
F ×8 at 0.3592 0.2160 0.0440
F ×8 at 0.2471 0.8889 0.9074
F ×8 at 0.4537 0.0708 0.8778
F ×8 at 0.3271 0.6871 0.7261
F ×8 at 0.3911 0.1841 0.7126
F ×8 at 0.0760 0.1923 0.4888
Volume 264.0 Å³ per formula unit, formation energy -1646 kcal/mol

---

### Ba2ZnCuMn2F14
Space group P-1 (No. 2), 40 atoms in the conventional cell
Cell: a = 5.265 Å, b = 7.249 Å, c = 14.470 Å, α = 92.50 °, β = 90.20 °, γ = 109.72 °
Ba ×2 at 0.8676 0.6330 0.3770
Ba ×2 at 0.7489 0.6245 0.8735
Mn ×2 at 0.8921 0.7664 0.1232
Mn ×2 at 0.8737 0.7593 0.6271
Zn ×2 at 0.5287 0.9705 0.2504
Cu ×1 at 0.5000 0.0000 0.0000
Cu ×1 at 0.5000 0.0000 0.5000
F ×2 at 0.1157 0.9981 0.6665
F ×2 at 0.1370 0.7202 0.5468
F ×2 at 0.3408 0.4872 0.4111
F ×2 at 0.3804 0.8892 0.3772
F ×2 at 0.4822 0.0817 0.1287
F ×2 at 0.5973 0.7336 0.0414
F ×2 at 0.0747 0.9824 0.8448
F ×2 at 0.5986 0.6984 0.2269
F ×2 at 0.1487 0.7663 0.2127
F ×2 at 0.8298 0.5056 0.0970
F ×2 at 0.6021 0.7830 0.7073
F ×2 at 0.8674 0.1674 0.9902
F ×2 at 0.2661 0.1455 0.4893
F ×2 at 0.0296 0.6385 0.7272
Volume 259.7 Å³ per formula unit, formation energy -1408 kcal/mol